## Crystal structures (calculated, ±0.05 eV/atom)

### LaFeGe
Space group P-6m2 (No. 187), 3 atoms in the conventional cell
Cell: a = 4.260 Å, c = 4.201 Å
La ×1 at 0.6667 0.3333 0.5000
Fe ×1 at 0.0000 0.0000 0.0000
Ge ×1 at 0.3333 0.6667 0.0000
Volume 66.0 Å³ per formula unit, formation energy -0.418 eV/atom
Same arrangement of atoms: SrMgSi, LiSrP, YZnSi, UCuGe

### LaFe5Ge3O15
Space group Cmce (No. 64), 192 atoms in the conventional cell
Cell: a = 17.997 Å, b = 16.990 Å, c = 7.584 Å
La ×8 at 0.7500 0.3083 0.7500
Fe ×16 at 0.8337 0.6259 0.6521
Fe ×16 at 0.0927 0.4560 0.7024
Fe ×8 at 0.0000 0.6053 0.6850
Ge ×16 at 0.0872 0.2056 0.4848
Ge ×8 at 0.2818 0.5000 0.5000
O ×16 at 0.4198 0.5775 0.9685
O ×8 at 0.7500 0.3309 0.2500
O ×16 at 0.8843 0.3606 0.8217
O ×16 at 0.1620 0.2706 0.4860
O ×16 at 0.0806 0.1610 0.6901
O ×8 at 0.0000 0.5042 0.2231
O ×16 at 0.8351 0.4757 0.1876
O ×8 at 0.0000 0.2498 0.4412
O ×16 at 0.7254 0.5808 0.0482
Volume 289.9 Å³ per formula unit, formation energy -2.050 eV/atom

### LaFeGe2O7
Space group P2_1/c (No. 14), 44 atoms in the conventional cell
Cell: a = 7.291 Å, b = 6.643 Å, c = 13.038 Å, β = 117.28 °
La ×4 at 0.7374 0.6470 0.9766
Fe ×4 at 0.7133 0.8963 0.7327
Ge ×4 at 0.2862 0.6570 0.5410
Ge ×4 at 0.2039 0.9094 0.7811
O ×4 at 0.3445 0.6856 0.8141
O ×4 at 0.7028 0.9550 0.8723
O ×4 at 0.7500 0.4950 0.5785
O ×4 at 0.4923 0.8300 0.5788
O ×4 at 0.9094 0.1787 0.4839
O ×4 at 0.7192 0.8941 0.2789
O ×4 at 0.9381 0.6276 0.1984
Volume 140.3 Å³ per formula unit, formation energy -2.403 eV/atom

### LiFe6Ge5
Space group R-3m (No. 166), 72 atoms in the conventional cell
Cell: a = 5.010 Å, c = 43.422 Å
Li ×6 at 0.3333 0.6667 0.7546
Fe ×18 at 0.0003 0.5001 0.9536
Fe ×18 at 0.5028 0.0057 0.8604
Ge ×6 at 0.6667 0.3333 0.9076
Ge ×6 at 0.6667 0.3333 1.0000
Ge ×6 at 0.3333 0.6667 0.6961
Ge ×6 at 0.0000 0.0000 0.8528
Ge ×6 at 0.0000 0.0000 0.7595
Volume 157.3 Å³ per formula unit, formation energy -0.142 eV/atom